Crystal structure (computed, machine-learned potential, ±0.03 eV/atom)

### LaTmO2
Space group R-3m (No. 166), 12 atoms in the conventional cell
Cell: a = 3.409 Å, c = 17.884 Å
La ×3 at 0.3333 0.6667 0.6667; neighbours 6 O at 2.68 Å
Tm ×3 at 0.0000 0.0000 0.5000; neighbours 6 O at 2.28 Å
O ×6 at 0.3333 0.6667 0.4354; neighbours 3 Tm at 2.28 Å, 3 La at 2.68 Å
Volume 60.0 Å³ per formula unit, formation energy -3.170 eV/atom

LiTm2R, R = Al, Ga and In, space group Fm-3m (No. 225) (±1.2 kcal/mol per atom)

- LiTm2Al: a 7.149 Å, R–Tm distance 3.10 Å, formation energy from the elements -21 kcal/mol
- LiTm2Ga: a 7.053 Å, R–Tm distance 3.05 Å, formation energy from the elements -32 kcal/mol
- LiTm2In: a 7.312 Å, R–Tm distance 3.17 Å, formation energy from the elements -29 kcal/mol

LiTm2X, X = Co, Rh and Ir, space group Fm-3m (No. 225) (±5 kJ/mol per atom)

compound  a (Å)  X–Tm distance (Å)  formation energy from the elements (kJ/mol)
LiTm2Co   6.779  2.94               -36
LiTm2Rh   6.832  2.96               -186
LiTm2Ir   6.805  2.95               -223

Polymorphs of Mg3Tm (±3 kJ/mol)

a) P6_3/mmc, 97.2 Å³ per formula unit, relative energy 0.0 kJ/mol
   Tm: 12 Mg at 3.23–3.30 Å, 6 Tm at 4.60 Å
   Mg: 8 Mg at 3.18–3.36 Å, 4 Tm at 3.23–3.30 Å

b) Fm-3m, 95.1 Å³ per formula unit, relative energy 3.5 kJ/mol
   Tm: 14 Mg at 3.14–3.62 Å
   Mg: 4 Tm at 3.14 Å, 4 Mg at 3.14 Å
   Mg: 8 Mg at 3.14 Å, 6 Tm at 3.62 Å

c) Pm-3m, 98.1 Å³ per formula unit, relative energy 2.4 kJ/mol
   Tm: 12 Mg at 3.26 Å, 6 Tm at 4.61 Å
   Mg: 8 Mg at 3.26 Å, 4 Tm at 3.26 Å

Polymorphs of MgTm3 (±0.6 kcal/mol)

a) P4/mmm, 112.2 Å³ per formula unit, energy above the lowest 0.0 kcal/mol
   Tm: 4 Mg at 3.28 Å, 9 Tm at 3.45–4.30 Å
   Tm: 12 Tm at 3.45–3.51 Å
   Mg: 8 Tm at 3.28 Å, 4 Mg at 3.51 Å
b) P6_3/mmc, 112.2 Å³ per formula unit, energy above the lowest 2.5 kcal/mol
   Tm: 4 Mg at 3.38–3.43 Å, 8 Tm at 3.40–3.46 Å
   Mg: 12 Tm at 3.38–3.43 Å

Lowest-energy products of mixtures of solids, 0 K

TmN + In: no products of lower energy found
SnBr4 + MnBr2: no products of lower energy found
AsF5 + Xe: no products of lower energy found
EuN + Cr: no products of lower energy found

TmN + Ge3N4: no products of lower energy found
Sm2S3 + Pm ⟶ PmS + 2 SmS   -2.48 ± 0.2 eV
SnI2 + Sm ⟶ Sn + SmI2   -3.98 ± 0.08 eV
3 NbF5 + 5 Ho ⟶ 3 Nb + 5 HoF3   -31.37 ± 0.5 eV
PtS2 + HgS: no products of lower energy found
Cr2O3 + Pd: no products of lower energy found
Ac2S3 + CaS: no products of lower energy found
Nd2Se3 + Rh: no products of lower energy found

TmN + Ac: no products of lower energy found
9 IrTe2 + 3 As2Te3 ⟶ 13 Te + Ir3Te8 + 6 IrAsTe   -349 ± 150 kJ/mol
PbF4 + 2 Cd ⟶ Pb + 2 CdF2   -509 ± 13 kJ/mol
TmCl3 + HgCl2: no products of lower energy found
BeSe + In2Se3: no products of lower energy found
NbCl5 + MgCl2: no products of lower energy found
PdTe + Tb2Te3: no products of lower energy found
NaI + Pd: no products of lower energy found
PdF4 + 4 Hg ⟶ Hg2F2 + HgF2 + PdHg   -458 ± 17 kJ/mol
7 P2Se5 + 7 Li2Se ⟶ 18 Se + 12 PSe + 2 Li7PSe6   -114 ± 150 kJ/mol